Crystal structures (computed, ±1.2 kcal/mol per atom)

LaHO
Space group P4/nmm (No. 129), 24 atoms in the conventional cell, origin choice 2
Cell: a = 8.035 Å, c = 5.684 Å
La ×4 at 0.0000 0.0000 0.5000; neighbours 4 O at 2.43 Å, 4 H at 2.49 Å
La ×2 at 0.2500 0.2500 0.0557; neighbours 4 O at 2.42 Å, 4 H at 2.51 Å
La ×2 at 0.2500 0.7500 0.0000; neighbours 4 O at 2.40 Å, 4 H at 2.57 Å
H ×8 at 0.2500 0.0192 0.7571; neighbours 4 La at 2.49–2.57 Å
O ×8 at 0.0140 0.7500 0.7413; neighbours 4 La at 2.40–2.43 Å
Volume 45.9 Å³ per formula unit, formation energy -166 kcal/mol
Same arrangement of atoms: NdHO

Li7Si2
Space group Pbam (No. 55), 36 atoms in the conventional cell
Cell: a = 8.011 Å, b = 14.850 Å, c = 4.457 Å
Li ×2 at 0.5000 0.0000 0.5000; neighbours 4 Si at 2.56 Å, 6 Li at 2.62–2.97 Å
Li ×2 at 0.0000 0.0000 0.0000; neighbours 8 Li at 2.34–2.64 Å
Li ×4 at 0.6204 0.3562 0.0000; neighbours 8 Li at 2.34–3.16 Å, 3 Si at 2.53–2.66 Å
Li ×4 at 0.7338 0.1018 0.0000; neighbours 7 Li at 2.61–3.16 Å, 4 Si at 2.69–2.88 Å
Li ×4 at 0.9137 0.2569 0.0000; neighbours 7 Li at 2.36–2.86 Å, 3 Si at 2.66–2.71 Å
Li ×4 at 0.8261 0.9868 0.5000; neighbours 9 Li at 2.48–2.98 Å, 4 Si at 2.64–2.97 Å
Li ×4 at 0.6125 0.1878 0.5000; neighbours 7 Li at 2.56–2.93 Å, 2 Si at 2.67–2.73 Å
Li ×4 at 0.7952 0.3331 0.5000; neighbours 8 Li at 2.48–2.97 Å, 4 Si at 2.82–2.91 Å
Si ×4 at 0.8993 0.4355 0.0000; neighbours 1 Si at 2.50 Å, 10 Li at 2.53–2.97 Å
Si ×4 at 0.9402 0.1537 0.5000; neighbours 12 Li at 2.64–2.91 Å
Volume 132.5 Å³ per formula unit, formation energy -45 kcal/mol

K3Li3P6O19
Space group P1 (No. 1), 62 atoms in the conventional cell
Cell: a = 9.573 Å, b = 9.577 Å, c = 9.591 Å, α = 102.29 °, β = 102.17 °, γ = 102.39 °
K: neighbours 10 to 11 O at 2.82–3.54 Å
Li: neighbours 4 O at 1.88–1.96 Å
P: neighbours 4 O at 1.48–1.61 Å
O: neighbours 0 to 2 P at 1.48–1.61 Å, 1 to 2 K at 2.82–3.54 Å, 0 to 1 Li at 1.88–1.96 Å
Volume 404.1 Å³ per formula unit, formation energy -1729 kcal/mol

MgScAu2
Space group Fm-3m (No. 225), 16 atoms in the conventional cell
Cell: a = 6.598 Å
Mg ×4 at 0.5000 0.5000 0.5000; neighbours 8 Au at 2.86 Å, 6 Sc at 3.30 Å
Sc ×4 at 0.5000 0.5000 0.0000; neighbours 8 Au at 2.86 Å, 6 Mg at 3.30 Å
Au ×8 at 0.7500 0.7500 0.2500; neighbours 4 Sc at 2.86 Å, 4 Mg at 2.86 Å, 6 Au at 3.30 Å
Volume 71.8 Å³ per formula unit, formation energy -65 kcal/mol
Same arrangement of atoms: Ti2IrCu, Ti2TcRu, FeRhAl2, Nb2TcFe

NaTiPO5
Space group P2_1/c (No. 14), 32 atoms in the conventional cell
Cell: a = 6.560 Å, b = 8.459 Å, c = 7.133 Å, β = 115.22 °
Na ×4 at 0.2487 0.0836 0.2153; neighbours 7 O at 2.22–2.93 Å
Ti ×4 at 0.2532 0.7397 0.9777; neighbours 6 O at 1.69–2.08 Å
P ×4 at 0.7507 0.5683 0.7507; neighbours 4 O at 1.53 Å
O ×4 at 0.2529 0.6773 0.7519; neighbours 2 Ti at 1.69–2.08 Å, 1 Na at 2.22 Å
O ×4 at 0.8439 0.4634 0.6279; neighbours 1 P at 1.54 Å, 1 Ti at 2.04 Å, 2 Na at 2.48 Å
O ×4 at 0.6493 0.4660 0.8676; neighbours 1 P at 1.54 Å, 1 Ti at 2.01 Å, 2 Na at 2.41–2.93 Å
O ×4 at 0.5727 0.8192 0.1000; neighbours 1 P at 1.53 Å, 1 Ti at 2.01 Å, 1 Na at 2.40 Å
O ×4 at 0.9370 0.8255 0.4050; neighbours 1 P at 1.54 Å, 1 Ti at 1.99 Å, 1 Na at 2.35 Å
Volume 89.5 Å³ per formula unit, formation energy -530 kcal/mol

MgPbV2O2F8
Space group P-1 (No. 2), 14 atoms in the conventional cell
Cell: a = 5.158 Å, b = 6.059 Å, c = 8.146 Å, α = 109.39 °, β = 91.28 °, γ = 115.07 °
Mg ×1 at 0.0000 0.0000 0.5000; neighbours 6 F at 1.93–2.00 Å
V ×2 at 0.6418 0.2432 0.7121; neighbours 1 O at 1.60 Å, 5 F at 1.88–2.32 Å
Pb ×1 at 0.0000 0.0000 0.0000; neighbours 4 F at 2.42–2.49 Å, 2 O at 2.52 Å
O ×2 at 0.8977 0.5343 0.8173; neighbours 1 V at 1.60 Å, 1 Pb at 2.52 Å
F ×2 at 0.4497 0.1518 0.8906; neighbours 1 V at 1.88 Å, 1 Pb at 2.42 Å
F ×2 at 0.8326 0.0265 0.7212; neighbours 1 V at 1.96 Å, 1 Mg at 2.00 Å, 1 Pb at 2.49 Å
F ×2 at 0.7360 0.1558 0.4724; neighbours 2 V at 1.98–2.32 Å, 1 Mg at 2.00 Å
F ×2 at 0.3462 0.3178 0.6384; neighbours 1 V at 1.90 Å, 1 Mg at 1.93 Å
Volume 213.5 Å³ per formula unit, formation energy -942 kcal/mol